AuXe4Sb4F22 polymorphs (computed, ±5 kcal/mol)

1) P4_32_12, 602.6 Å³ per formula unit, energy above the lowest 0.8 kcal/mol
   Sb: 6 F at 1.85–2.05 Å
   Au: 4 Xe at 2.68–2.76 Å
   Xe: 1 Au at 2.68–2.76 Å
   F: 1 to 2 Sb at 1.85–2.05 Å
2) P-1, 600.6 Å³ per formula unit, energy above the lowest 0.0 kcal/mol
   Sb: 6 F at 1.85–2.06 Å
   Au: 4 Xe at 2.72–2.74 Å
   Xe: 1 Au at 2.72–2.74 Å
   F: 1 to 2 Sb at 1.85–2.06 Å

Relaxed crystal structure (±0.03 eV per atom)

XeBC6F11
Space group P2_1/c (No. 14), 76 atoms in the conventional cell
Cell: a = 7.439 Å, b = 18.638 Å, c = 8.628 Å, β = 122.38 °
B ×4 at 0.1815 0.4338 0.9330; neighbours 4 F at 1.38–1.42 Å
C ×4 at 0.5887 0.6638 0.5507; neighbours 1 F at 1.31 Å, 2 C at 1.38 Å
C ×4 at 0.6791 0.6202 0.4799; neighbours 2 C at 1.39 Å, 1 Xe at 2.05 Å
C ×4 at 0.8965 0.6186 0.5501; neighbours 1 F at 1.31 Å, 2 C at 1.39 Å
C ×4 at 0.0275 0.6638 0.6950; neighbours 1 F at 1.32 Å, 2 C at 1.39 Å
C ×4 at 0.7224 0.7072 0.6983; neighbours 1 F at 1.32 Å, 2 C at 1.38 Å
C ×4 at 0.9395 0.7074 0.7686; neighbours 1 F at 1.32 Å, 2 C at 1.39 Å
Xe ×4 at 0.4793 0.5542 0.2651; neighbours 2 F at 1.92–1.95 Å, 1 C at 2.05 Å
F ×4 at 0.6324 0.4772 0.4411; neighbours 1 Xe at 1.95 Å
F ×4 at 0.3827 0.6634 0.4809; neighbours 1 C at 1.31 Å
F ×4 at 0.9771 0.5757 0.4821; neighbours 1 C at 1.31 Å
F ×4 at 0.3552 0.6398 0.1217; neighbours 1 Xe at 1.92 Å
F ×4 at 0.2600 0.3789 0.8771; neighbours 1 B at 1.39 Å
F ×4 at 0.2440 0.5009 0.8999; neighbours 1 B at 1.42 Å
F ×4 at 0.2332 0.6659 0.7608; neighbours 1 C at 1.32 Å
F ×4 at 0.6453 0.7467 0.7764; neighbours 1 C at 1.32 Å
F ×4 at 0.2750 0.4295 0.1250; neighbours 1 B at 1.41 Å
F ×4 at 0.9632 0.4303 0.8444; neighbours 1 B at 1.38 Å
F ×4 at 0.0635 0.7493 0.9088; neighbours 1 C at 1.32 Å
Volume 252.5 Å³ per formula unit, formation energy −21.85 eV per formula unit

Mixtures of solids and their lowest-energy products at 0 K

2 XeF2 + Pu → 2 Xe + PuF4
Formation energies (kcal/mol): XeF2 -36; Pu 0; Xe 0; PuF4 -438.
ΔE = 2×(0) + 1×(-438) − 2×(-36) − 1×(0) = -366 ± 3 kcal/mol

CaS + Pb: no products of lower energy found

AuCl3 + PmCl3: no products of lower energy found

LiBr + Cs → Li + CsBr
Formation energies (kcal/mol): LiBr -82.4; Cs 0.0; Li 0.0; CsBr -95.6.
ΔE = 1×(0.0) + 1×(-95.6) − 1×(-82.4) − 1×(0.0) ≈ -13 ± 1.4 kcal/mol